Relaxed crystal structure (computed, from a machine-learned potential, ±0.7 kcal/mol per atom)

LiFeF4
Space group P2_1/c (No. 14), 48 atoms in the conventional cell
Cell: a = 7.360 Å, b = 10.601 Å, c = 10.384 Å, β = 134.82 °
Li ×4 at 0.6488 0.0076 0.2415; neighbours 4 F at 1.84–2.06 Å
Li ×4 at 0.2357 0.0412 0.3722; neighbours 5 F at 1.86–2.06 Å
Fe ×4 at 0.2662 0.7305 0.3857; neighbours 6 F at 1.84–1.99 Å
Fe ×4 at 0.7712 0.7538 0.8862; neighbours 6 F at 1.83–2.02 Å
F ×4 at 0.4096 0.8888 0.4468; neighbours 1 Fe at 1.84 Å, 2 Li at 1.86–2.00 Å
F ×4 at 0.7683 0.9090 0.8072; neighbours 1 Fe at 1.83 Å, 1 Li at 1.92 Å
F ×4 at 0.7661 0.9179 0.4404; neighbours 2 Li at 1.84–2.00 Å, 1 Fe at 1.91 Å
F ×4 at 0.1554 0.9381 0.8103; neighbours 1 Fe at 1.89 Å, 2 Li at 1.95–2.06 Å
F ×4 at 0.5453 0.6733 0.6384; neighbours 2 Fe at 1.97–2.02 Å, 1 Li at 2.06 Å
F ×4 at 0.9799 0.7114 0.6386; neighbours 2 Fe at 1.92–1.94 Å
F ×4 at 0.0751 0.7162 0.9382; neighbours 2 Fe at 1.92–1.94 Å
F ×4 at 0.4728 0.6844 0.3346; neighbours 2 Fe at 1.97–1.99 Å, 1 Li at 1.99 Å
Volume 71.8 Å³ per formula unit, formation energy -381 kcal/mol